# Relaxed crystal structures (computed, ±0.05 eV/atom)

### MgZn
Space group C2/m (No. 12), 8 atoms in the conventional cell
Cell: a = 10.329 Å, b = 3.033 Å, c = 4.930 Å, β = 110.46 °
Mg ×4 at 0.1093 0.0000 0.3196
Zn ×4 at 0.3564 0.0000 0.1623
Volume 36.2 Å³ per formula unit, formation energy -0.028 eV/atom

### Mg5Zn
Space group P-6m2 (No. 187), 6 atoms in the conventional cell
Cell: a = 3.156 Å, c = 14.816 Å
Mg ×2 at 0.3333 0.6667 0.3520
Mg ×2 at 0.0000 0.0000 0.1758
Mg ×1 at 0.3333 0.6667 0.0000
Zn ×1 at 0.0000 0.0000 0.5000
Volume 127.8 Å³ per formula unit, formation energy 0.009 eV/atom

### Mg6ZrZn
Space group Amm2 (No. 38), 16 atoms in the conventional cell
Cell: a = 4.911 Å, b = 6.246 Å, c = 11.116 Å
Mg ×4 at 0.5000 0.7440 0.0818
Mg ×2 at 0.5000 0.0000 0.3257
Mg ×4 at 0.0000 0.2543 0.4212
Mg ×2 at 0.0000 0.0000 0.1666
Zr ×2 at 0.0000 0.5000 0.1790
Zn ×2 at 0.5000 0.5000 0.3220
Volume 170.5 Å³ per formula unit, formation energy 0.038 eV/atom

### Mg6ZrZn
Space group Amm2 (No. 38), 16 atoms in the conventional cell
Cell: a = 4.919 Å, b = 6.085 Å, c = 11.301 Å
Mg ×4 at 0.0000 0.2492 0.4257
Mg ×4 at 0.5000 0.7450 0.0811
Mg ×2 at 0.5000 0.0000 0.3140
Mg ×2 at 0.5000 0.5000 0.3324
Zr ×2 at 0.0000 0.5000 0.1784
Zn ×2 at 0.0000 0.0000 0.1617
Volume 169.1 Å³ per formula unit, formation energy 0.042 eV/atom

### MgZr
Space group Pm-3m (No. 221), 2 atoms in the conventional cell
Cell: a = 3.501 Å
Mg ×1 at 0.5000 0.5000 0.5000
Zr ×1 at 0.0000 0.0000 0.0000
Volume 42.9 Å³ per formula unit, formation energy 0.094 eV/atom
Same arrangement of atoms: VFe, NiIn, MgAg, TmPd

### Mg3Zr
Space group Fm-3m (No. 225), 16 atoms in the conventional cell
Cell: a = 7.016 Å
Mg ×4 at 0.5000 0.0000 0.0000
Mg ×8 at 0.2500 0.2500 0.7500
Zr ×4 at 0.0000 0.0000 0.0000
Volume 86.3 Å³ per formula unit, formation energy 0.120 eV/atom
Same arrangement of atoms: Fe3Si, K3Y, CsEu3, Eu3W

### MgZr3
Space group Pm-3m (No. 221), 4 atoms in the conventional cell
Cell: a = 4.457 Å
Mg ×1 at 0.0000 0.0000 0.0000
Zr ×3 at 0.5000 0.5000 0.0000
Volume 88.6 Å³ per formula unit, formation energy 0.041 eV/atom
Same arrangement of atoms: HgTl3, LuPb3, Sc3In, Mo3Zn

### Mg3Zr
Space group Pm-3m (No. 221), 4 atoms in the conventional cell
Cell: a = 4.437 Å
Mg ×3 at 0.0000 0.0000 0.5000
Zr ×1 at 0.5000 0.5000 0.5000
Volume 87.4 Å³ per formula unit, formation energy 0.041 eV/atom
Same arrangement of atoms: Rb3Na, SrMg3, TbHo3, Ag3Ge